# Ca2Sn3O8 polymorphs (computed, ±7 meV/atom)

A) C2/m, 177.3 Å³ per formula unit, relative energy 0 meV/atom; a = 11.317 Å, b = 6.315 Å, c = 5.303 Å, β = 110.7 °
   Ca (0.720, 0.000, 0.156): 6 O at 2.30–2.48 Å
   Sn (0.500, 0.500, 0.000): 6 O at 2.05–2.09 Å
   Sn (0.000, 0.738, 0.500): 6 O at 2.03–2.15 Å
   O (0.892, 0.500, 0.556): 2 Sn at 2.03 Å, 1 Ca at 2.30 Å
   O (0.899, 0.000, 0.586): 3 Sn at 2.09–2.15 Å, 1 Ca at 2.46 Å
   O (0.608, 0.720, 0.897): 2 Sn at 2.05 Å, 2 Ca at 2.32–2.48 Å

B) P6_3mc, 181.6 Å³ per formula unit, relative energy 72 meV/atom; a = 6.356 Å, c = 10.381 Å
   Ca (0.333, 0.667, 0.530): 6 O at 2.29–2.41 Å
   Ca (0.333, 0.667, 0.916): 4 O at 2.19–2.31 Å
   Sn (0.836, 0.164, 0.746): 6 O at 2.03–2.17 Å
   O (0.161, 0.321, 0.652): 2 Sn at 2.03 Å, 1 Ca at 2.29 Å
   O (0.476, 0.953, 0.355): 2 Sn at 2.07 Å, 2 Ca at 2.19–2.41 Å
   O (0.000, 0.000, 0.850): 3 Sn at 2.11 Å
   O (0.667, 0.333, 0.638): 3 Sn at 2.17 Å, 1 Ca at 2.31 Å